# Relaxed crystal structures (calculated, ±5 kJ/mol per atom)

Cs7Np3Cl12O6
Space group I-43d (No. 220), 112 atoms in the conventional cell
Cell: a = 14.884 Å
Cs ×16 at 0.3959 0.6041 0.1041
Cs ×12 at 0.2500 0.8750 0.0000
Np ×12 at 0.2500 0.6250 0.5000
Cl ×48 at 0.4197 0.6315 0.5618
O ×24 at 0.2500 0.7446 0.5000
Volume 824.3 Å³ per formula unit, formation energy -6740 kJ/mol

K2Hg3Ge2Se8
Space group Aea2 (No. 41), 60 atoms in the conventional cell
Cell: a = 19.850 Å, b = 10.016 Å, c = 8.535 Å
K ×8 at 0.8813 0.7077 0.1822
Hg ×8 at 0.7429 0.4559 0.3724
Hg ×4 at 0.5000 0.5000 0.0370
Ge ×8 at 0.6324 0.7140 0.1854
Se ×8 at 0.4669 0.2626 0.0320
Se ×8 at 0.2292 0.7915 0.0355
Se ×8 at 0.3682 0.5900 0.8389
Se ×8 at 0.1197 0.4812 0.8373
Volume 424.2 Å³ per formula unit, formation energy -878 kJ/mol

Li4Co3MnO8
Space group C2/m (No. 12), 32 atoms in the conventional cell
Cell: a = 9.489 Å, b = 2.804 Å, c = 9.945 Å, β = 98.02 °
Li ×4 at 0.7465 0.5000 0.1216
Li ×4 at 0.7601 0.5000 0.6462
Mn ×2 at 0.5000 0.0000 0.5000
Co ×4 at 0.9901 0.0000 0.2425
Co ×2 at 0.0000 0.5000 0.0000
O ×4 at 0.8890 0.0000 0.0632
O ×4 at 0.8982 0.5000 0.8205
O ×4 at 0.8958 0.0000 0.5766
O ×4 at 0.8747 0.5000 0.3001
Volume 131.0 Å³ per formula unit, formation energy -2869 kJ/mol

NdNiGa3
Space group I4mm (No. 107), 10 atoms in the conventional cell
Cell: a = 4.183 Å, c = 10.181 Å
Nd ×2 at 0.5000 0.5000 0.4959
Ga ×4 at 0.0000 0.5000 0.2448
Ga ×2 at 0.0000 0.0000 0.4095
Ni ×2 at 0.5000 0.5000 0.1359
Volume 89.1 Å³ per formula unit, formation energy -337 kJ/mol
Same arrangement of atoms: NdAuGa3, TbNiGa3, NdCuAl3, PrAgAl3

CeSiGe
Space group I4_1md (No. 109), 12 atoms in the conventional cell
Cell: a = 4.151 Å, c = 14.877 Å
Ce ×4 at 0.5000 0.5000 0.8320
Si ×4 at 0.0000 0.0000 0.7500
Ge ×4 at 0.0000 0.0000 0.9150
Volume 64.1 Å³ per formula unit, formation energy -195 kJ/mol
Same arrangement of atoms: ThNiSi, SmPtSi, CeGaGe, ThCoSi

CrBi2N3
Space group C2/c (No. 15), 48 atoms in the conventional cell
Cell: a = 5.539 Å, b = 11.603 Å, c = 12.721 Å, β = 90.79 °
Cr ×8 at 0.2560 0.0386 0.6662
Bi ×8 at 0.7625 0.3528 0.8864
Bi ×8 at 0.7675 0.1277 0.5698
N ×4 at 0.5000 0.0778 0.7500
N ×8 at 0.8429 0.4080 0.6039
N ×8 at 0.6879 0.3478 0.0636
N ×4 at 0.0000 0.0338 0.7500
Volume 102.2 Å³ per formula unit, formation energy 299 kJ/mol

VP2O7
Space group P2_1/c (No. 14), 40 atoms in the conventional cell
Cell: a = 7.121 Å, b = 7.911 Å, c = 9.330 Å, β = 110.61 °
V ×4 at 0.2232 0.9895 0.7545
P ×4 at 0.1750 0.2946 0.9544
P ×4 at 0.5722 0.2406 0.9447
O ×4 at 0.0323 0.4176 0.8396
O ×4 at 0.1398 0.1139 0.8996
O ×4 at 0.3012 0.8065 0.8935
O ×4 at 0.1683 0.1836 0.6124
O ×4 at 0.3881 0.3493 0.9534
O ×4 at 0.3149 0.8595 0.6197
O ×4 at 0.4842 0.0867 0.8461
Volume 123.0 Å³ per formula unit, formation energy -2370 kJ/mol

Nd3FeO6
Space group Cmc2_1 (No. 36), 40 atoms in the conventional cell
Cell: a = 9.122 Å, b = 11.448 Å, c = 5.566 Å
Nd ×8 at 0.8072 0.8937 0.9654
Nd ×4 at 0.0000 0.3951 0.4238
Fe ×4 at 0.0000 0.8086 0.4989
O ×4 at 0.0000 0.2157 0.6642
O ×4 at 0.0000 0.9588 0.6432
O ×8 at 0.8451 0.7383 0.6734
O ×8 at 0.6597 0.9861 0.6960
Volume 145.3 Å³ per formula unit, formation energy -3167 kJ/mol

---

# Relaxed crystal structure (±0.7 kcal/mol per atom)

### K2NaAl3F12
Space group Pnma (No. 62), 72 atoms in the conventional cell
Cell: a = 11.126 Å, b = 6.942 Å, c = 11.780 Å
K ×4 at 0.0572 0.2500 0.6067; neighbours 11 F at 2.55–3.39 Å
K ×4 at 0.9577 0.2500 0.9250; neighbours 8 F at 2.69–3.14 Å
Na ×4 at 0.4864 0.7500 0.7261; neighbours 9 F at 2.26–2.90 Å
Al ×8 at 0.7531 0.0002 0.6695; neighbours 6 F at 1.75–1.83 Å
Al ×4 at 0.7022 0.7500 0.9203; neighbours 6 F at 1.73–1.83 Å
F ×8 at 0.8064 0.0619 0.5284; neighbours 2 Al at 1.82 Å, 2 K at 3.09–3.22 Å
F ×4 at 0.7089 0.2500 0.6973; neighbours 2 Al at 1.83 Å, 2 K at 2.86–3.14 Å
F ×8 at 0.8965 0.0426 0.7254; neighbours 1 Al at 1.75 Å, 1 Na at 2.34 Å, 2 K at 2.69–2.84 Å
F ×4 at 0.7946 0.7500 0.6452; neighbours 2 Al at 1.82 Å, 1 Na at 2.62 Å, 1 K at 3.39 Å
F ×8 at 0.6084 0.9557 0.6172; neighbours 1 Al at 1.75 Å, 1 Na at 2.35 Å, 2 K at 2.69–2.78 Å
F ×8 at 0.6996 0.9399 0.8121; neighbours 2 Al at 1.83 Å, 1 K at 2.84 Å, 1 Na at 2.90 Å
F ×4 at 0.8577 0.7500 0.9224; neighbours 1 Al at 1.73 Å, 1 Na at 2.26 Å, 1 K at 2.73 Å
F ×4 at 0.5454 0.7500 0.9134; neighbours 1 Al at 1.75 Å, 1 Na at 2.30 Å, 1 K at 2.55 Å
Volume 227.5 Å³ per formula unit, formation energy -1533 kcal/mol